## Crystal structure (calculated, machine-learned potential, ±3 kJ/mol per atom)

### BaAl2Si2O8
Space group P-3 (No. 147), 13 atoms in the conventional cell
Cell: a = 5.274 Å, c = 7.790 Å
Ba ×1 at 0.0000 0.0000 0.5000; neighbours 12 O at 2.79–3.41 Å
Al ×2 at 0.6667 0.3333 0.2050; neighbours 4 O at 1.70–1.75 Å
Si ×2 at 0.6667 0.3333 0.7839; neighbours 4 O at 1.58–1.63 Å
O ×2 at 0.6667 0.3333 0.9870; neighbours 1 Si at 1.58 Å, 1 Al at 1.70 Å
O ×6 at 0.5636 0.9887 0.2930; neighbours 1 Si at 1.63 Å, 1 Al at 1.75 Å, 2 Ba at 2.79–3.41 Å
Volume 187.6 Å³ per formula unit, formation energy -4303 kJ/mol